Crystal structures of Mn5O8 (computed, from a machine-learned potential, ±2 kcal/mol)

A) C2/m, 135.0 Å³ per formula unit, energy above the lowest 0.0 kcal/mol; a = 10.342 Å, b = 5.716 Å, c = 4.846 Å, β = 109.6 °
   Mn (0.721, 0.000, 0.156): 6 O at 2.08–2.28 Å
   Mn (0.500, 0.240, 0.500): 6 O at 1.85–1.96 Å, 1 Mn at 2.74 Å
   Mn (0.000, 0.000, 0.000): 6 O at 1.90 Å
   O (0.606, 0.000, 0.435): 3 Mn at 1.85–2.08 Å
   O (0.603, 0.500, 0.408): 4 Mn at 1.90–2.28 Å
   O (0.889, 0.774, 0.103): 4 Mn at 1.89–2.25 Å
B) R-3m, 149.1 Å³ per formula unit, energy above the lowest 27.5 kcal/mol; a = 5.816 Å, c = 15.271 Å
   Mn (0.667, 0.333, 0.833): 6 O at 2.17 Å
   Mn (0.333, 0.667, 0.667): 6 O at 2.08 Å
   Mn (0.000, 0.500, 0.000): 6 O at 1.91–1.94 Å
   O (0.000, 0.000, 0.730): 3 Mn at 1.94 Å
   O (0.973, 0.486, 0.734): 4 Mn at 1.91–2.17 Å